## Relaxed crystal structures (calculated, machine-learned potential, ±0.7 kcal/mol per atom)

### NaCr2BiO6
Space group Cm (No. 8), 20 atoms in the conventional cell
Cell: a = 7.716 Å, b = 7.312 Å, c = 5.470 Å, β = 134.49 °
Na ×2 at 0.7196 0.0000 0.4693
Cr ×4 at 0.2265 0.7501 0.9844
Bi ×2 at 0.1829 0.0000 0.4612
O ×2 at 0.2724 0.0000 0.0565
O ×4 at 0.5004 0.2914 0.4914
O ×4 at 0.0080 0.7162 0.9886
O ×2 at 0.7894 0.0000 0.9525
Volume 110.1 Å³ per formula unit, formation energy −408 kcal/mol

---

### Cr2Bi6O15
Space group Ccc2 (No. 37), 92 atoms in the conventional cell
Cell: a = 12.278 Å, b = 19.755 Å, c = 5.839 Å
Cr ×8 at 0.8667 0.6632 0.1501
Bi ×8 at 0.8203 0.5672 0.6703
Bi ×8 at 0.1023 0.2008 0.6733
Bi ×8 at 0.6084 0.5648 0.2636
O ×8 at 0.9525 0.7245 0.0804
O ×8 at 0.9282 0.5900 0.1573
O ×8 at 0.7710 0.6588 0.9449
O ×8 at 0.8102 0.6774 0.4017
O ×8 at 0.7532 0.4992 0.9081
O ×8 at 0.0092 0.8443 0.8961
O ×8 at 0.3443 0.4043 0.6169
O ×4 at 0.5000 0.5000 0.9396
Volume 354.1 Å³ per formula unit, formation energy −756 kcal/mol

---

### Cr2Bi28O47
Space group P1 (No. 1), 77 atoms in the conventional cell
Cell: a = 8.642 Å, b = 8.666 Å, c = 17.173 Å, α = 89.58 °, β = 89.98 °, γ = 90.00 °
Cr: neighbours 3 to 4 O at 1.65–1.66 Å
Bi: neighbours 5 to 8 O at 2.07–2.91 Å
O: neighbours 0 to 1 Cr at 1.65–1.66 Å, 0 to 4 Bi at 2.07–2.91 Å
Volume 1286.0 Å³ per formula unit, formation energy −2190 kcal/mol

---

### CrBiO3
Space group P1 (No. 1), 10 atoms in the conventional cell
Cell: a = 4.748 Å, b = 6.234 Å, c = 6.255 Å, α = 119.66 °, β = 90.85 °, γ = 108.75 °
Cr ×1 at 0.4131 0.0735 0.7331
Cr ×1 at 0.6384 0.7242 0.2862
Bi ×1 at 0.8970 0.3336 0.3532
Bi ×1 at 0.9324 0.8178 0.9397
O ×1 at 0.4631 0.5849 0.5005
O ×1 at 0.2320 0.6977 0.1784
O ×1 at 0.1003 0.8234 0.4066
O ×1 at 0.5919 0.3442 0.0720
O ×1 at 0.7087 0.0938 0.5395
O ×1 at 0.4912 0.8049 0.7567
Volume 74.5 Å³ per formula unit, formation energy −98 kcal/mol

---

### CrBiO4
Space group P2_1/c (No. 14), 24 atoms in the conventional cell
Cell: a = 6.832 Å, b = 7.244 Å, c = 8.225 Å, β = 126.33 °
Cr ×4 at 0.8024 0.6642 0.2013
Bi ×4 at 0.7394 0.1554 0.3116
O ×4 at 0.1300 0.1067 0.4709
O ×4 at 0.3711 0.3468 0.3838
O ×4 at 0.1116 0.7145 0.3869
O ×4 at 0.6926 0.4858 0.2502
Volume 82.0 Å³ per formula unit, formation energy −213 kcal/mol

---

### CrBiO4
Space group Pc (No. 7), 24 atoms in the conventional cell
Cell: a = 5.918 Å, b = 10.881 Å, c = 5.874 Å, β = 112.61 °
Cr ×2 at 0.7468 0.6254 0.5002
Cr ×2 at 0.2455 0.1223 0.9936
Bi ×2 at 0.7367 0.8939 0.9891
Bi ×2 at 0.2517 0.3394 0.4931
O ×2 at 0.1810 0.2064 0.7221
O ×2 at 0.6622 0.7048 0.2333
O ×2 at 0.5260 0.0348 0.1003
O ×2 at 0.9763 0.5345 0.5379
O ×2 at 0.9759 0.0414 0.9185
O ×2 at 0.5029 0.5507 0.4826
O ×2 at 0.3449 0.2049 0.2807
O ×2 at 0.8501 0.7194 0.7485
Volume 87.3 Å³ per formula unit, formation energy −212 kcal/mol

---

### CrBi14O24
Space group P1 (No. 1), 39 atoms in the conventional cell
Cell: a = 8.652 Å, b = 8.659 Å, c = 10.460 Å, α = 65.77 °, β = 66.09 °, γ = 89.89 °
Cr ×1 at 0.0179 0.0244 0.9617
Bi ×1 at 0.8763 0.0612 0.6605
Bi ×1 at 0.9397 0.5281 0.3374
Bi ×1 at 0.6559 0.6557 0.6886
Bi ×1 at 0.7366 0.1244 0.3326
Bi ×1 at 0.7888 0.5599 0.9981
Bi ×1 at 0.4761 0.2717 0.6540
Bi ×1 at 0.5385 0.7239 0.3361
Bi ×1 at 0.5676 0.2140 0.9959
Bi ×1 at 0.2798 0.8715 0.6573
Bi ×1 at 0.3516 0.3417 0.3110
Bi ×1 at 0.4389 0.7824 0.0022
Bi ×1 at 0.0736 0.4684 0.6567
Bi ×1 at 0.1332 0.9314 0.3336
Bi ×1 at 0.2169 0.4350 0.9998
O ×1 at 0.8214 0.9256 0.0197
O ×1 at 0.0066 0.6655 0.5016
O ×1 at 0.7652 0.4549 0.8440
O ×1 at 0.7005 0.7544 0.8443
O ×1 at 0.8243 0.9919 0.5100
O ×1 at 0.8916 0.3680 0.2412
O ×1 at 0.6287 0.1212 0.7550
O ×1 at 0.6726 0.4885 0.5048
O ×1 at 0.4622 0.3927 0.8431
O ×1 at 0.4020 0.6955 0.8431
O ×1 at 0.5208 0.1794 0.4795
O ×1 at 0.4951 0.8155 0.5117
O ×1 at 0.6105 0.3027 0.1520
O ×1 at 0.5452 0.5977 0.1571
O ×1 at 0.1313 0.8858 0.0277
O ×1 at 0.3396 0.5073 0.4846
O ×1 at 0.3816 0.8740 0.2401
O ×1 at 0.1241 0.6256 0.7544
O ×1 at 0.1127 0.1149 0.7676
O ×1 at 0.1831 0.9973 0.4842
O ×1 at 0.3088 0.2368 0.1514
O ×1 at 0.2457 0.5391 0.1566
O ×1 at 0.0044 0.3300 0.4905
O ×1 at 0.0093 0.1801 0.0169
Volume 640.5 Å³ per formula unit, formation energy −1132 kcal/mol

---

### CrBiO4
Space group I4_1md (No. 109), 24 atoms in the conventional cell
Cell: a = 7.263 Å, c = 6.613 Å
Cr ×4 at 0.0000 0.5000 0.6375
Bi ×4 at 0.5000 0.5000 0.4192
O ×8 at 0.8249 0.5000 0.4458
O ×8 at 0.5000 0.1862 0.2759
Volume 87.2 Å³ per formula unit, formation energy −213 kcal/mol

## Relaxed crystal structure (±3 kJ/mol per atom)

Cr2Bi3O11
Space group P2_1/c (No. 14), 64 atoms in the conventional cell
Cell: a = 14.010 Å, b = 12.162 Å, c = 5.398 Å, β = 92.04 °
Cr ×4 at 0.8943 0.8771 0.3253; neighbours 4 O at 1.62–1.71 Å
Cr ×4 at 0.3275 0.5995 0.1726; neighbours 4 O at 1.59–1.73 Å
Bi ×4 at 0.5085 0.8761 0.1785; neighbours 7 O at 2.12–2.88 Å
Bi ×4 at 0.3130 0.1390 0.2572; neighbours 6 O at 2.12–2.83 Å
Bi ×4 at 0.0761 0.6411 0.3371; neighbours 8 O at 2.22–2.76 Å
O ×4 at 0.2990 0.6494 0.9087; neighbours 1 Cr at 1.59 Å
O ×4 at 0.4291 0.0431 0.1236; neighbours 3 Bi at 2.12–2.33 Å
O ×4 at 0.7923 0.6892 0.8191; neighbours 1 Cr at 1.64 Å, 2 Bi at 2.58–2.83 Å
O ×4 at 0.6121 0.7539 0.0137; neighbours 4 Bi at 2.12–2.77 Å
O ×4 at 0.9188 0.5740 0.5497; neighbours 1 Cr at 1.65 Å, 2 Bi at 2.65–2.69 Å
O ×4 at 0.7652 0.4018 0.6425; neighbours 1 Cr at 1.67 Å, 1 Bi at 2.28 Å
O ×4 at 0.1117 0.4811 0.9888; neighbours 1 Cr at 1.62 Å, 1 Bi at 2.76 Å
O ×4 at 0.8742 0.3056 0.2835; neighbours 2 Bi at 2.22 Å
O ×4 at 0.0143 0.2953 0.0626; neighbours 1 Cr at 1.71 Å, 2 Bi at 2.34–2.58 Å
O ×4 at 0.6327 0.9674 0.3840; neighbours 1 Cr at 1.73 Å, 2 Bi at 2.31–2.43 Å
O ×4 at 0.4165 0.8278 0.7979; neighbours 1 Cr at 1.65 Å, 2 Bi at 2.46–2.88 Å
Volume 229.8 Å³ per formula unit, formation energy -2069 kJ/mol